Relaxed crystal structures (calculated, ±0.05 eV/atom)

Li2MnVP3O12
Space group P1 (No. 1), 38 atoms in the conventional cell
Cell: a = 8.172 Å, b = 8.205 Å, c = 8.635 Å, α = 62.41 °, β = 63.83 °, γ = 61.56 °
Li ×1 at 0.2675 0.6617 0.1698; neighbours 4 O at 1.92–2.13 Å
Li ×1 at 0.7359 0.3171 0.8614; neighbours 4 O at 1.89–2.05 Å
Li ×1 at 0.3268 0.0740 0.8591; neighbours 4 O at 1.92–2.07 Å
Li ×1 at 0.0729 0.7361 0.8698; neighbours 4 O at 1.96–2.02 Å
Mn ×1 at 0.6544 0.6421 0.0593; neighbours 6 O at 1.87–2.15 Å
Mn ×1 at 0.3475 0.3536 0.9483; neighbours 6 O at 1.89–2.20 Å
V ×1 at 0.1449 0.1435 0.5612; neighbours 6 O at 1.77–2.03 Å
V ×1 at 0.8540 0.8619 0.4281; neighbours 6 O at 1.81–1.99 Å
P ×1 at 0.2501 0.9684 0.2440; neighbours 4 O at 1.49–1.57 Å
P ×1 at 0.9550 0.5432 0.2573; neighbours 4 O at 1.51–1.54 Å
P ×1 at 0.5388 0.2479 0.2493; neighbours 4 O at 1.51–1.55 Å
P ×1 at 0.4626 0.7478 0.7544; neighbours 4 O at 1.49–1.57 Å
P ×1 at 0.0357 0.4638 0.7432; neighbours 4 O at 1.52–1.56 Å
P ×1 at 0.7534 0.0254 0.7521; neighbours 4 O at 1.50–1.54 Å
O ×1 at 0.2250 0.1619 0.0840; neighbours 1 P at 1.54 Å, 1 Mn at 1.90 Å, 1 Li at 2.07 Å
O ×1 at 0.1104 0.8833 0.2602; neighbours 1 P at 1.53 Å, 1 Li at 1.94 Å, 1 V at 1.99 Å
O ×1 at 0.4527 0.8280 0.2203; neighbours 1 P at 1.49 Å, 1 Mn at 2.13 Å
O ×1 at 0.8245 0.5079 0.2041; neighbours 1 P at 1.51 Å, 1 Mn at 1.87 Å
O ×1 at 0.1445 0.5562 0.1042; neighbours 1 P at 1.54 Å, 2 Li at 1.97–2.02 Å, 1 Mn at 2.19 Å
O ×1 at 0.5295 0.2291 0.0828; neighbours 1 P at 1.55 Å, 1 Mn at 1.89 Å, 1 Li at 2.01 Å
O ×1 at 0.1766 0.0196 0.4231; neighbours 1 P at 1.57 Å, 1 V at 1.77 Å
O ×1 at 0.8597 0.7417 0.2913; neighbours 1 P at 1.54 Å, 1 V at 1.83 Å
O ×1 at 0.9942 0.3833 0.4328; neighbours 1 P at 1.52 Å, 1 V at 1.87 Å
O ×1 at 0.5095 0.4617 0.2090; neighbours 1 P at 1.54 Å, 1 Li at 1.92 Å, 1 Mn at 1.95 Å
O ×1 at 0.7389 0.1131 0.2710; neighbours 1 P at 1.51 Å, 1 V at 1.91 Å
O ×1 at 0.3801 0.1925 0.4182; neighbours 1 P at 1.51 Å, 1 V at 1.89 Å
O ×1 at 0.6150 0.8116 0.5888; neighbours 1 P at 1.49 Å, 1 V at 1.94 Å
O ×1 at 0.2569 0.8813 0.7343; neighbours 1 P at 1.54 Å, 1 Li at 1.98 Å, 1 V at 2.01 Å
O ×1 at 0.4893 0.5351 0.7969; neighbours 1 P at 1.53 Å, 1 Mn at 1.94 Å, 1 Li at 2.05 Å
O ×1 at 0.0174 0.6186 0.5603; neighbours 1 P at 1.52 Å, 1 V at 1.94 Å
O ×1 at 0.1378 0.2566 0.7208; neighbours 1 P at 1.56 Å, 1 Li at 1.95 Å, 1 V at 1.96 Å
O ×1 at 0.8259 0.9857 0.5706; neighbours 1 P at 1.54 Å, 1 V at 1.81 Å
O ×1 at 0.4609 0.7773 0.9220; neighbours 1 P at 1.57 Å, 1 Mn at 1.98 Å, 2 Li at 2.04–2.13 Å
O ×1 at 0.8389 0.4673 0.8820; neighbours 1 P at 1.52 Å, 1 Li at 1.89 Å, 1 Mn at 2.15 Å
O ×1 at 0.1655 0.4957 0.8058; neighbours 1 P at 1.55 Å, 1 Mn at 1.93 Å, 1 Li at 2.00 Å
O ×1 at 0.5433 0.1536 0.7874; neighbours 1 P at 1.50 Å, 1 Li at 1.92 Å, 1 Mn at 2.20 Å
O ×1 at 0.8857 0.1194 0.7373; neighbours 1 P at 1.54 Å, 1 Li at 1.96 Å, 1 V at 2.03 Å
O ×1 at 0.7948 0.8244 0.9017; neighbours 1 P at 1.54 Å, 1 Mn at 1.94 Å, 1 Li at 1.96 Å
Volume 216.4 Å³ per formula unit, formation energy -2.487 eV/atom

Ag15Bi7I40
Space group P1 (No. 1), 62 atoms in the conventional cell
Cell: a = 4.317 Å, b = 6.815 Å, c = 74.763 Å, α = 91.96 °, β = 90.73 °, γ = 90.39 °
Ag: neighbours 4 to 6 I at 2.72–3.62 Å
Bi: neighbours 4 to 6 I at 2.92–3.40 Å
I: neighbours 0 to 3 Bi at 2.92–3.40 Å, 0 to 6 Ag at 2.72–3.62 Å, 0 to 2 I at 2.76–3.03 Å
Volume 2198.3 Å³ per formula unit, formation energy -0.263 eV/atom

KMgNiIO6
Space group P312 (No. 149), 10 atoms in the conventional cell
Cell: a = 5.220 Å, c = 5.105 Å
K ×1 at 0.6667 0.3333 0.0000; neighbours 12 O at 2.51–3.48 Å
Mg ×1 at 0.0000 0.0000 0.0000; neighbours 6 O at 2.22 Å
Ni ×1 at 0.0000 0.0000 0.5000; neighbours 6 O at 2.02 Å
I ×1 at 0.3333 0.6667 0.5000; neighbours 6 O at 1.89 Å
O ×6 at 0.0683 0.3511 0.7176; neighbours 1 I at 1.89 Å, 1 Ni at 2.02 Å, 1 Mg at 2.22 Å, 2 K at 2.51–3.48 Å
Volume 120.6 Å³ per formula unit, formation energy -1.225 eV/atom

GaH6Ge5C4NO12
Space group C2 (No. 5), 58 atoms in the conventional cell
Cell: a = 12.368 Å, b = 9.162 Å, c = 8.822 Å, β = 134.05 °
Ga ×2 at 0.5000 0.2552 0.0000; neighbours 4 O at 1.82 Å
Ge ×4 at 0.9830 0.5042 0.7351; neighbours 4 O at 1.71–1.75 Å
Ge ×4 at 0.2532 0.5019 0.7584; neighbours 4 O at 1.71–1.75 Å
Ge ×2 at 0.0000 0.2551 0.0000; neighbours 4 O at 1.73 Å
H ×4 at 0.3364 0.5134 0.1710; neighbours 1 C at 1.08 Å
H ×4 at 0.3611 0.6932 0.3036; neighbours 1 C at 1.07 Å
H ×4 at 0.8810 0.8322 0.5316; neighbours 1 C at 1.08 Å
C ×4 at 0.1142 0.0802 0.6934; neighbours 2 H at 1.07 Å, 1 N at 1.38 Å
C ×4 at 0.9541 0.8598 0.5097; neighbours 1 H at 1.08 Å, 1 C at 1.26 Å, 1 N at 1.57 Å
N ×2 at 0.0000 0.0164 0.5000; neighbours 4 C at 1.38–1.57 Å
O ×4 at 0.5911 0.1444 0.2333; neighbours 1 Ge at 1.71 Å, 1 Ga at 1.82 Å
O ×4 at 0.3402 0.9239 0.4875; neighbours 2 Ge at 1.75 Å
O ×4 at 0.3596 0.3734 0.9523; neighbours 1 Ge at 1.71 Å, 1 Ga at 1.83 Å
O ×4 at 0.1225 0.5779 0.7550; neighbours 2 Ge at 1.74 Å
O ×4 at 0.1466 0.1514 0.2154; neighbours 2 Ge at 1.73–1.75 Å
O ×4 at 0.4315 0.8634 0.0794; neighbours 2 Ge at 1.74 Å
Volume 359.2 Å³ per formula unit, formation energy -1.001 eV/atom

TlMnI3
Space group Pnma (No. 62), 20 atoms in the conventional cell
Cell: a = 10.032 Å, b = 4.257 Å, c = 15.948 Å
Mn ×4 at 0.6637 0.7500 0.0558; neighbours 6 I at 2.81–2.94 Å
Tl ×4 at 0.9513 0.7500 0.8244; neighbours 8 I at 3.49–3.63 Å
I ×4 at 0.9778 0.2500 0.3945; neighbours 3 Mn at 2.94 Å, 1 Tl at 3.56 Å
I ×4 at 0.7196 0.2500 0.7156; neighbours 1 Mn at 2.81 Å, 4 Tl at 3.49–3.60 Å
I ×4 at 0.8326 0.2500 0.9927; neighbours 2 Mn at 2.90 Å, 3 Tl at 3.63 Å
Volume 170.3 Å³ per formula unit, formation energy -0.806 eV/atom

LaTcN3
Space group P2/m (No. 10), 10 atoms in the conventional cell
Cell: a = 5.691 Å, b = 3.482 Å, c = 7.435 Å, β = 110.13 °
La ×2 at 0.3278 0.0000 0.1904; neighbours 8 N at 2.59–2.99 Å
Tc ×2 at 0.1741 0.5000 0.7980; neighbours 4 N at 1.83–2.17 Å
N ×2 at 0.2072 0.5000 0.4027; neighbours 1 N at 1.24 Å, 1 Tc at 2.17 Å, 2 La at 2.60 Å
N ×2 at 0.2491 0.5000 0.5782; neighbours 1 N at 1.24 Å, 1 Tc at 1.83 Å, 2 La at 2.99 Å
N ×1 at 0.5000 0.5000 0.0000; neighbours 2 Tc at 1.94 Å, 4 La at 2.64 Å
N ×1 at 0.0000 0.5000 0.0000; neighbours 2 Tc at 2.06 Å, 4 La at 2.59 Å
Volume 69.2 Å³ per formula unit, formation energy -0.472 eV/atom